Crystal structures of ZrRu2Si (calculated, ±0.6 kcal/mol)

A) Fm-3m, 58.3 Å³ per formula unit, energy above the lowest 0.0 kcal/mol; a = 6.154 Å
   Zr (0.000, 0.500, 0.000): 8 Ru at 2.66 Å, 6 Si at 3.08 Å, 12 Zr at 4.35 Å
   Si (0.000, 0.000, 0.000): 8 Ru at 2.66 Å, 6 Zr at 3.08 Å
   Ru (0.750, 0.750, 0.750): 4 Zr at 2.66 Å, 4 Si at 2.66 Å, 6 Ru at 3.08 Å

B) Cm, 59.5 Å³ per formula unit, energy above the lowest 25.4 kcal/mol; a = 9.537 Å, b = 3.166 Å, c = 4.212 Å, β = 110.6 °
   Zr (0.001, 0.500, 0.472): 8 Ru at 2.60–3.39 Å, 4 Si at 2.88–3.03 Å, 4 Zr at 3.17–4.21 Å
   Si (0.265, 0.000, 0.800): 7 Ru at 2.53–2.94 Å, 4 Zr at 2.88–3.03 Å
   Ru (0.248, 0.500, 0.280): 4 Si at 2.62–2.66 Å, 4 Zr at 2.75–3.39 Å, 6 Ru at 2.87–3.17 Å
   Ru (0.986, 0.000, 0.949): 3 Si at 2.53–2.94 Å, 4 Zr at 2.60–2.68 Å, 6 Ru at 2.87–3.17 Å


Crystal structures of ZrRu3 (±3 kJ/mol)

1) Pm-3m, 60.5 Å³ per formula unit, relative energy 0.0 kJ/mol; a = 3.925 Å
   Zr (0.500, 0.500, 0.500): 12 Ru at 2.78 Å, 6 Zr at 3.92 Å
   Ru (0.000, 0.000, 0.500): 4 Zr at 2.78 Å, 8 Ru at 2.78 Å
2) P6_3/mmc, 60.8 Å³ per formula unit, relative energy 9.8 kJ/mol; a = 5.623 Å, c = 4.440 Å
   Zr (0.667, 0.333, 0.250): 12 Ru at 2.77–2.81 Å, 6 Zr at 3.93 Å
   Ru (0.326, 0.163, 0.750): 8 Ru at 2.73–2.87 Å, 4 Zr at 2.77–2.81 Å


Crystal structures of ZrRuP (±1.9 kJ/mol)

A) P-62m, 45.0 Å³ per formula unit, relative energy 4.1 kJ/mol; a = 6.426 Å, c = 3.771 Å
   Zr (0.415, 0.415, 0.500): 5 P at 2.67–2.70 Å, 6 Ru at 2.88–2.99 Å, 6 Zr at 3.35–3.77 Å
   P (0.667, 0.333, 0.000): 3 Ru at 2.48 Å, 6 Zr at 2.70 Å
   P (0.000, 0.000, 0.500): 6 Ru at 2.46 Å, 3 Zr at 2.67 Å
   Ru (0.755, 0.755, 0.000): 4 P at 2.46–2.48 Å, 2 Ru at 2.73 Å, 6 Zr at 2.88–2.99 Å

B) Pnma, 45.1 Å³ per formula unit, relative energy 0.0 kJ/mol; a = 6.402 Å, b = 3.856 Å, c = 7.304 Å
   Zr (0.522, 0.750, 0.819): 5 P at 2.74 Å, 6 Ru at 2.89–2.98 Å, 6 Zr at 3.29–3.86 Å
   P (0.725, 0.250, 0.622): 4 Ru at 2.39–2.45 Å, 5 Zr at 2.74 Å
   Ru (0.349, 0.250, 0.561): 4 P at 2.39–2.45 Å, 2 Ru at 2.87 Å, 6 Zr at 2.89–2.98 Å


Crystal structures of ZrS (±1.3 kJ/mol)

a) P4/nmm, 35.0 Å³ per formula unit, relative energy 0.0 kJ/mol; a = 3.569 Å, c = 5.491 Å; origin choice 2
   Zr (0.250, 0.250, 0.813): 6 S at 2.60–2.81 Å
   S (0.250, 0.250, 0.301): 6 Zr at 2.60–2.81 Å
b) Fm-3m, 34.8 Å³ per formula unit, relative energy 19.0 kJ/mol; a = 5.185 Å
   Zr (0.000, 0.500, 0.000): 6 S at 2.59 Å
   S (0.000, 0.000, 0.000): 6 Zr at 2.59 Å


Crystal structures of ZrS2O13 (±2 kcal/mol)

a) P-1, 228.5 Å³ per formula unit, relative energy 0.0 kcal/mol
   Zr: 7 O at 2.05–2.49 Å
   S: 4 O at 1.41–1.51 Å
   O: 0 to 2 O at 1.21–1.27 Å, 0 to 1 S at 1.41–1.51 Å, 0 to 1 Zr at 2.05–2.49 Å

b) P-1, 223.3 Å³ per formula unit, relative energy 42.7 kcal/mol
   Zr: 8 O at 2.09–2.38 Å
   S: 4 O at 1.42–1.49 Å
   O: 0 to 1 S at 1.42–1.49 Å, 0 to 1 Zr at 2.09–2.38 Å, 0 to 2 O at 1.23–1.33 Å


Crystal structures of ZrS2O9 (±1.9 kcal/mol)

A) P-1, 169.6 Å³ per formula unit, relative energy 0.0 kcal/mol; a = 5.315 Å, b = 7.954 Å, c = 8.710 Å, α = 103.7 °, β = 92.3 °, γ = 107.2 °
   Zr: 7 O at 2.05–2.45 Å
   S: 4 O at 1.41–1.50 Å
   O: 0 to 1 Zr at 2.05–2.45 Å, 0 to 1 S at 1.41–1.50 Å

B) P2_1/c, 166.8 Å³ per formula unit, relative energy 3.7 kcal/mol; a = 7.219 Å, b = 8.373 Å, c = 11.433 Å, β = 105.1 °
   Zr: 7 O at 2.05–2.51 Å
   S: 4 O at 1.41–1.51 Å
   O: 0 to 1 S at 1.41–1.51 Å, 0 to 1 Zr at 2.05–2.51 Å